Relaxed crystal structure (computed, ±3 kJ/mol per atom)

Cs2AgBiBr6
Space group P-1 (No. 2), 10 atoms in the conventional cell
Cell: a = 6.675 Å, b = 7.698 Å, c = 7.712 Å, α = 60.08 °, β = 88.51 °, γ = 89.82 °
Cs ×2 at 0.7498 0.8339 0.3313
Ag ×1 at 0.0000 0.5000 0.0000
Bi ×1 at 0.5000 0.5000 0.0000
Br ×2 at 0.7369 0.3261 0.3468
Br ×2 at 0.7511 0.8471 0.8261
Br ×2 at 0.7537 0.3268 0.8256
Volume 343.3 Å³ per formula unit, formation energy −1205 kJ/mol


Relaxed crystal structure (±0.03 eV/atom)

ZnCuGe2O6
Space group P-1 (No. 2), 20 atoms in the conventional cell
Cell: a = 5.162 Å, b = 6.473 Å, c = 6.986 Å, α = 86.39 °, β = 76.99 °, γ = 80.44 °
Zn ×2 at 0.7478 0.7280 0.2449; neighbours 5 O at 1.93–2.28 Å
Cu ×2 at 0.7485 0.0926 0.9015; neighbours 6 O at 1.93–2.40 Å
Ge ×2 at 0.7753 0.2004 0.3926; neighbours 4 O at 1.70–1.80 Å
Ge ×2 at 0.7133 0.6111 0.7880; neighbours 4 O at 1.72–1.77 Å
O ×2 at 0.5813 0.4195 0.2907; neighbours 2 Ge at 1.77–1.80 Å, 1 Zn at 2.28 Å
O ×2 at 0.9320 0.7040 0.5825; neighbours 2 Ge at 1.76–1.77 Å
O ×2 at 0.1301 0.6251 0.1353; neighbours 1 Ge at 1.72 Å, 1 Zn at 1.97 Å, 1 Cu at 2.01 Å
O ×2 at 0.3965 0.8627 0.3794; neighbours 1 Ge at 1.70 Å, 1 Zn at 1.93 Å, 1 Cu at 2.24 Å
O ×2 at 0.8807 0.0160 0.2101; neighbours 1 Ge at 1.73 Å, 2 Cu at 1.93–2.40 Å, 1 Zn at 2.07 Å
O ×2 at 0.6278 0.8002 0.9715; neighbours 1 Ge at 1.76 Å, 2 Cu at 1.97–2.09 Å, 1 Zn at 2.14 Å
Volume 112.1 Å³ per formula unit, formation energy -1.707 eV/atom